# Mixtures of solids and their lowest-energy products at 0 K (computed)

RhF3 + BeF2: no products of lower energy found
SnCl2 + FeCl2: no products of lower energy found
GaCl3 + ThCl4: no products of lower energy found

* * *

GeCl4 + ZnCl2: no products of lower energy found
HgBr2 + NdBr3: no products of lower energy found
PrBr3 + Zr: no products of lower energy found